Relaxed crystal structure (calculated, ±0.05 eV/atom)

Tb11Cd45
Space group F-43m (No. 216), 448 atoms in the conventional cell
Cell: a = 21.406 Å
Tb ×4 at 0.2500 0.2500 0.2500
Tb ×48 at 0.2360 0.5759 0.9241
Tb ×4 at 0.0000 0.5000 0.0000
Tb ×16 at 0.3433 0.3433 0.6567
Tb ×16 at 0.0890 0.5890 0.4110
Cd ×16 at 0.1665 0.6665 0.8335
Cd ×16 at 0.3375 0.3375 0.1625
Cd ×24 at 0.2500 0.2500 0.4070
Cd ×48 at 0.8596 0.4539 0.0461
Cd ×16 at 0.0859 0.5859 0.9141
Cd ×48 at 0.4869 0.3133 0.6867
Cd ×4 at 0.2500 0.7500 0.2500
Cd ×48 at 0.1095 0.7045 0.2955
Cd ×48 at 0.2374 0.5771 0.4229
Cd ×4 at 0.5000 0.5000 0.0000
Cd ×16 at 0.4202 0.4202 0.0798
Cd ×24 at 0.5000 0.5000 0.1605
Cd ×48 at 0.9854 0.3341 0.6659
Volume 1226.1 Å³ per formula unit, formation energy -0.272 eV/atom

* * *

Relaxed crystal structures (±0.05 eV per atom)

TbCd3
Space group P6_3/mmc (No. 194), 8 atoms in the conventional cell
Cell: a = 6.542 Å, c = 4.905 Å
Tb ×2 at 0.6667 0.3333 0.2500
Cd ×6 at 0.6788 0.8394 0.2500
Volume 90.9 Å³ per formula unit, formation energy −1.22 eV per formula unit

---

TbCd
Space group Pm-3m (No. 221), 2 atoms in the conventional cell
Cell: a = 3.711 Å
Tb ×1 at 0.5000 0.5000 0.5000
Cd ×1 at 0.0000 0.0000 0.0000
Volume 51.1 Å³ per formula unit, formation energy −0.72 eV per formula unit

---

CdTe
Space group P3_121 (No. 152), 6 atoms in the conventional cell
Cell: a = 4.486 Å, c = 10.357 Å
Cd ×3 at 0.0000 0.4959 0.1667
Te ×3 at 0.0000 0.4980 0.6667
Volume 60.2 Å³ per formula unit, formation energy −0.90 eV per formula unit

---

CdTe
Space group P6_3mc (No. 186), 4 atoms in the conventional cell
Cell: a = 4.570 Å, c = 7.491 Å
Cd ×2 at 0.3333 0.6667 0.0002
Te ×2 at 0.3333 0.6667 0.3748
Volume 67.7 Å³ per formula unit, formation energy −1.06 eV per formula unit